Crystal structure (calculated, machine-learned potential, ±3 kJ/mol per atom)

### Li4P4O17
Space group P-1 (No. 2), 100 atoms in the conventional cell
Cell: a = 12.559 Å, b = 12.559 Å, c = 12.608 Å, α = 116.58 °, β = 116.80 °, γ = 95.63 °
Li ×2 at 0.5769 0.9287 0.7519; neighbours 4 O at 1.93–1.97 Å
Li ×2 at 0.1769 0.3251 0.7482; neighbours 4 O at 1.93–1.98 Å
Li ×2 at 0.4291 0.6776 0.8546; neighbours 4 O at 1.92–1.96 Å
Li ×2 at 0.8231 0.0745 0.6455; neighbours 4 O at 1.92–1.96 Å
Li ×2 at 0.3361 0.3501 0.0124; neighbours 5 O at 1.98–2.26 Å
Li ×2 at 0.3377 0.8238 0.4876; neighbours 5 O at 1.98–2.26 Å
Li ×2 at 0.3341 0.8412 0.9930; neighbours 4 O at 1.97–2.02 Å
Li ×2 at 0.8482 0.8411 0.5070; neighbours 4 O at 1.97–2.02 Å
P ×2 at 0.3273 0.0794 0.9676; neighbours 4 O at 1.48–1.61 Å
P ×2 at 0.1118 0.8596 0.5324; neighbours 4 O at 1.48–1.61 Å
P ×2 at 0.3306 0.8619 0.7511; neighbours 4 O at 1.48–1.60 Å
P ×2 at 0.1108 0.0795 0.7489; neighbours 4 O at 1.48–1.60 Å
P ×2 at 0.5793 0.8302 0.4676; neighbours 4 O at 1.48–1.60 Å
P ×2 at 0.3626 0.6117 0.0324; neighbours 4 O at 1.48–1.60 Å
P ×2 at 0.5799 0.6109 0.2536; neighbours 4 O at 1.48–1.60 Å
P ×2 at 0.3573 0.8263 0.2464; neighbours 4 O at 1.48–1.60 Å
O ×2 at 0.9563 0.5913 0.9276; neighbours 1 O at 1.26 Å
O ×2 at 0.6624 0.5285 0.5737; neighbours 1 O at 1.26 Å
O ×2 at 0.2240 0.3865 0.1149; neighbours 1 O at 1.28 Å, 1 Li at 2.26 Å
O ×2 at 0.2721 0.6091 0.3841; neighbours 1 O at 1.28 Å, 1 Li at 2.26 Å
O ×2 at 0.9555 0.4809 0.3205; neighbours 1 O at 1.21 Å
O ×2 at 0.1601 0.1345 0.1794; neighbours 1 O at 1.21 Å
O ×2 at 0.9441 0.3698 0.2631; neighbours 1 O at 1.21 Å
O ×2 at 0.1065 0.1810 0.2368; neighbours 1 O at 1.21 Å
O ×2 at 0.3649 0.5827 0.4517; neighbours 2 O at 1.26–1.28 Å
O ×2 at 0.1315 0.4144 0.0495; neighbours 2 O at 1.26 Å
O ×2 at 0.9712 0.7916 0.4521; neighbours 1 P at 1.48 Å, 2 Li at 1.98–2.00 Å
O ×2 at 0.3396 0.0191 0.0479; neighbours 1 P at 1.48 Å, 2 Li at 1.97–2.01 Å
O ×2 at 0.3927 0.2197 0.0446; neighbours 1 P at 1.48 Å, 2 Li at 1.92–1.98 Å
O ×2 at 0.1750 0.8480 0.4553; neighbours 1 P at 1.48 Å, 2 Li at 1.92–1.98 Å
O ×2 at 0.3727 0.0120 0.8622; neighbours 2 P at 1.60 Å
O ×2 at 0.1498 0.0104 0.6377; neighbours 2 P at 1.60 Å
O ×2 at 0.1767 0.0383 0.8588; neighbours 2 P at 1.60 Å
O ×2 at 0.1795 0.8178 0.6413; neighbours 2 P at 1.60 Å
O ×2 at 0.3977 0.8521 0.6780; neighbours 1 P at 1.48 Å, 2 Li at 1.94–2.00 Å
O ×2 at 0.1741 0.2196 0.8219; neighbours 1 P at 1.48 Å, 2 Li at 1.93–2.00 Å
O ×2 at 0.3439 0.7931 0.8231; neighbours 1 P at 1.48 Å, 2 Li at 1.96–2.02 Å
O ×2 at 0.9700 0.0208 0.6769; neighbours 1 P at 1.48 Å, 2 Li at 1.96–2.02 Å
O ×2 at 0.5225 0.8448 0.5514; neighbours 1 P at 1.48 Å, 2 Li at 1.97–2.03 Å
O ×2 at 0.2935 0.4711 0.9487; neighbours 1 P at 1.48 Å, 2 Li at 1.97–2.03 Å
O ×2 at 0.7190 0.8961 0.5410; neighbours 1 P at 1.48 Å, 2 Li at 1.92–1.97 Å
O ×2 at 0.3551 0.6779 0.9589; neighbours 1 P at 1.48 Å, 2 Li at 1.92–1.97 Å
O ×2 at 0.5081 0.8713 0.3589; neighbours 2 P at 1.60 Å
O ×2 at 0.5125 0.6492 0.1411; neighbours 2 P at 1.60 Å
O ×2 at 0.7204 0.6735 0.3279; neighbours 1 P at 1.48 Å, 2 Li at 1.93–1.98 Å
O ×2 at 0.3457 0.8925 0.1721; neighbours 1 P at 1.48 Å, 2 Li at 1.93–1.98 Å
O ×2 at 0.4805 0.5293 0.8173; neighbours 1 P at 1.48 Å, 2 Li at 1.96–2.04 Å
O ×2 at 0.7119 0.1630 0.6826; neighbours 1 P at 1.48 Å, 2 Li at 1.96–2.04 Å
O ×2 at 0.3166 0.6758 0.1377; neighbours 2 P at 1.60 Å
O ×2 at 0.5381 0.6789 0.3623; neighbours 2 P at 1.60 Å
Volume 367.8 Å³ per formula unit, formation energy -4833 kJ/mol


Crystal structures (±0.05 eV per atom)

KNaMg14O15
Space group Pmm2 (No. 25), 31 atoms in the conventional cell
Cell: a = 4.306 Å, b = 8.678 Å, c = 8.362 Å
K ×1 at 0.5000 0.5000 0.9211; neighbours 9 O at 2.24–3.30 Å
Na ×1 at 0.5000 0.0000 0.0110; neighbours 6 O at 2.11–2.31 Å
Mg ×1 at 0.5000 0.5000 0.4775; neighbours 5 O at 1.88–2.18 Å
Mg ×1 at 0.5000 0.0000 0.5000; neighbours 6 O at 1.91–2.32 Å
Mg ×2 at 0.0000 0.7565 0.0052; neighbours 6 O at 2.10–2.23 Å
Mg ×2 at 0.0000 0.7472 0.5030; neighbours 6 O at 2.07–2.19 Å
Mg ×1 at 0.0000 0.5000 0.7534; neighbours 4 O at 1.97–2.07 Å
Mg ×1 at 0.0000 0.0000 0.7581; neighbours 6 O at 2.01–2.27 Å
Mg ×1 at 0.0000 0.5000 0.2309; neighbours 6 O at 1.97–2.40 Å
Mg ×1 at 0.0000 0.0000 0.2497; neighbours 6 O at 2.10–2.19 Å
Mg ×2 at 0.5000 0.7828 0.7605; neighbours 5 O at 1.90–2.19 Å
Mg ×2 at 0.5000 0.7471 0.2388; neighbours 6 O at 2.02–2.35 Å
O ×1 at 0.5000 0.0000 0.7349; neighbours 5 Mg at 1.90–2.16 Å, 1 Na at 2.31 Å
O ×1 at 0.5000 0.5000 0.2522; neighbours 5 Mg at 1.88–2.16 Å, 1 K at 2.77 Å
O ×1 at 0.5000 0.0000 0.2715; neighbours 5 Mg at 1.91–2.21 Å, 1 Na at 2.18 Å
O ×2 at 0.0000 0.7386 0.7540; neighbours 6 Mg at 2.07–2.27 Å, 2 K at 3.30 Å
O ×2 at 0.0000 0.7476 0.2557; neighbours 6 Mg at 2.07–2.19 Å
O ×1 at 0.0000 0.5000 0.9953; neighbours 4 Mg at 1.97–2.23 Å, 2 K at 2.24 Å
O ×1 at 0.0000 0.0000 0.9989; neighbours 4 Mg at 2.01–2.11 Å, 2 Na at 2.16 Å
O ×1 at 0.0000 0.5000 0.5175; neighbours 6 Mg at 1.97–2.40 Å
O ×1 at 0.0000 0.0000 0.5089; neighbours 6 Mg at 2.08–2.19 Å
O ×2 at 0.5000 0.7567 0.9973; neighbours 4 Mg at 1.99–2.15 Å, 1 Na at 2.11 Å, 1 K at 2.32 Å
O ×2 at 0.5000 0.7332 0.5200; neighbours 6 Mg at 2.05–2.35 Å
Volume 312.4 Å³ per formula unit, formation energy -84.26 eV per formula unit

SmRhIn2
Space group Cmcm (No. 63), 16 atoms in the conventional cell
Cell: a = 4.394 Å, b = 10.106 Å, c = 7.693 Å
Sm ×4 at 0.5000 0.4319 0.7500; neighbours 5 Rh at 2.83–4.11 Å, 10 In at 3.28–3.43 Å, 4 Sm at 4.09–4.39 Å
In ×8 at 0.0000 0.3561 0.0512; neighbours 3 Rh at 2.74–2.76 Å, 4 In at 3.01–3.17 Å, 5 Sm at 3.28–3.43 Å
Rh ×4 at 0.5000 0.2881 0.2500; neighbours 6 In at 2.74–2.76 Å, 5 Sm at 2.83–4.11 Å
Volume 85.4 Å³ per formula unit, formation energy -3.00 eV per formula unit

RhAg
Space group P-6m2 (No. 187), 2 atoms in the conventional cell
Cell: a = 2.726 Å, c = 4.707 Å
Ag ×1 at 0.0000 0.0000 0.0000; neighbours 6 Ag at 2.73 Å, 6 Rh at 2.83 Å
Rh ×1 at 0.6667 0.3333 0.5000; neighbours 6 Rh at 2.73 Å, 6 Ag at 2.83 Å
Volume 30.3 Å³ per formula unit, formation energy 0.55 eV per formula unit

ZnSb4O8
Space group P1 (No. 1), 13 atoms in the conventional cell
Cell: a = 5.930 Å, b = 6.199 Å, c = 6.495 Å, α = 102.04 °, β = 110.89 °, γ = 103.50 °
Zn ×1 at 0.4075 0.8923 0.3467; neighbours 4 O at 1.97–2.01 Å
Sb ×1 at 0.4730 0.4248 0.9814; neighbours 3 O at 1.94–2.07 Å
Sb ×1 at 0.0346 0.9945 0.5107; neighbours 6 O at 1.92–2.04 Å
Sb ×1 at 0.7061 0.5278 0.5296; neighbours 3 O at 1.97–2.08 Å
Sb ×1 at 0.7848 0.0264 0.9957; neighbours 4 O at 1.98–2.22 Å
O ×1 at 0.8750 0.8694 0.7124; neighbours 3 Sb at 2.00–2.19 Å
O ×1 at 0.3856 0.0084 0.6432; neighbours 1 Sb at 1.92 Å, 1 Zn at 1.97 Å
O ×1 at 0.1069 0.0036 0.2291; neighbours 1 Zn at 2.01 Å, 2 Sb at 2.03 Å
O ×1 at 0.5689 0.6925 0.8819; neighbours 2 Sb at 1.94–1.98 Å
O ×1 at 0.1221 0.3114 0.7260; neighbours 2 Sb at 1.99 Å
O ×1 at 0.9081 0.6424 0.3669; neighbours 2 Sb at 1.97–2.02 Å
O ×1 at 0.4090 0.5664 0.2643; neighbours 1 Zn at 1.98 Å, 2 Sb at 2.07–2.08 Å
O ×1 at 0.7182 0.0399 0.3121; neighbours 1 Zn at 1.97 Å, 2 Sb at 1.98–2.22 Å
Volume 205.4 Å³ per formula unit, formation energy -18.58 eV per formula unit